## Reactions of Fe2O3 with oxides of the alkali metals (calculated, from a machine-learned potential, ±0.17 eV)

| element | reaction | reaction energy per formula unit formed (eV) |
| --- | --- | --- |
| Li | 5 Li2O + Fe2O3 → 2 Li5FeO4 | -0.59 |
| Na | 5 Na2O + Fe2O3 → 2 Na5FeO4 | -1.40 |
| K | 5 K2O + Fe2O3 → 2 K5FeO4 | -2.13 |
| Rb | 5 Rb2O + Fe2O3 → 2 Rb5FeO4 | -2.22 |
| Cs | 5 Cs2O + Fe2O3 → 2 Cs5FeO4 | -1.98 |

* * *

## Reactions of GdCl3 with chlorides of the alkali metals (±7 kJ/mol)

element  reaction                   energy per formula unit of product (kJ/mol)  change in volume (%)
Na       3 NaCl + GdCl3 ⟶ Na3GdCl6  24                                           17.6
K        3 KCl + GdCl3 ⟶ K3GdCl6    -28                                          6.7
Rb       3 RbCl + GdCl3 ⟶ Rb3GdCl6  38                                           20.0
Cs       3 CsCl + GdCl3 ⟶ Cs3GdCl6  12                                           33.6

* * *

## Reactions of GdCl3 with chlorides of the alkali metals (±1.7 kcal/mol)

K: reaction KCl + 2 GdCl3 = KGd2Cl7; reaction energy per formula unit formed −3 kcal/mol. Rb: reaction RbCl + 2 GdCl3 = RbGd2Cl7; reaction energy per formula unit formed −8 kcal/mol. Cs: reaction CsCl + 2 GdCl3 = CsGd2Cl7; reaction energy per formula unit formed −11 kcal/mol.

* * *

## Reactions of CsCl with chlorides of the 4d metals (±1.5 kcal/mol)

element  reaction                    reaction energy per formula unit formed (kcal/mol)  change in volume (%)
Zr       ZrCl4 + 2 CsCl -> Cs2ZrCl6  −34                                                 0.5
Mo       MoCl4 + 2 CsCl -> Cs2MoCl6  −32                                                 1.1
Tc       TcCl4 + 2 CsCl -> Cs2TcCl6  −38                                                 1.3